Relaxed crystal structures (computed, machine-learned potential, ±1.2 kcal/mol per atom)

### Nd5Co2
Space group C2/c (No. 15), 28 atoms in the conventional cell
Cell: a = 16.340 Å, b = 6.430 Å, c = 7.035 Å, β = 95.84 °
Nd ×8 at 0.0940 0.8896 0.4124
Nd ×8 at 0.2155 0.4290 0.3185
Nd ×4 at 0.5000 0.9235 0.2500
Co ×8 at 0.1105 0.7104 0.0758
Volume 183.8 Å³ per formula unit, formation energy -17 kcal/mol

### CeFeSi2
Space group P2_1/m (No. 11), 8 atoms in the conventional cell
Cell: a = 4.324 Å, b = 4.036 Å, c = 8.081 Å, β = 104.22 °
Ce ×2 at 0.3923 0.7500 0.7941
Fe ×2 at 0.1129 0.7500 0.3908
Si ×2 at 0.0492 0.7500 0.0954
Si ×2 at 0.6726 0.7500 0.4967
Volume 68.4 Å³ per formula unit, formation energy -66 kcal/mol

### Ho3Mn3Ga2Si
Space group P-6 (No. 174), 9 atoms in the conventional cell
Cell: a = 6.981 Å, c = 4.191 Å
Ho ×3 at 0.6688 0.7564 0.0000
Mn ×3 at 0.6725 0.0970 0.5000
Ga ×1 at 0.6667 0.3333 0.0000
Ga ×1 at 0.3333 0.6667 0.5000
Si ×1 at 0.0000 0.0000 0.5000
Volume 176.9 Å³ per formula unit, formation energy -108 kcal/mol

### AgBrO2
Space group P1 (No. 1), 4 atoms in the conventional cell
Cell: a = 4.480 Å, b = 4.487 Å, c = 5.752 Å, α = 89.43 °, β = 89.96 °, γ = 60.26 °
Ag ×1 at 0.6662 0.4288 0.0413
Br ×1 at 0.3340 0.0912 0.0389
O ×1 at 0.9987 0.7277 0.5390
O ×1 at 0.8613 0.0369 0.5396
Volume 100.4 Å³ per formula unit, formation energy -16 kcal/mol

### Li4Co2MnO7
Space group P-1 (No. 2), 28 atoms in the conventional cell
Cell: a = 4.846 Å, b = 6.344 Å, c = 7.516 Å, α = 86.32 °, β = 77.37 °, γ = 82.98 °
Li ×2 at 0.7142 0.5824 0.0710
Li ×2 at 0.4233 0.1422 0.6586
Li ×2 at 0.1485 0.7276 0.2036
Li ×1 at 0.0000 0.0000 0.5000
Li ×1 at 0.5000 0.0000 0.0000
Mn ×2 at 0.6398 0.7183 0.7191
Co ×2 at 0.0703 0.8588 0.8590
Co ×2 at 0.7861 0.4285 0.4285
O ×2 at 0.9619 0.5871 0.8067
O ×2 at 0.6751 0.1610 0.3810
O ×2 at 0.3932 0.7151 0.9440
O ×2 at 0.8414 0.8698 0.0971
O ×2 at 0.5372 0.4442 0.6634
O ×2 at 0.2418 0.0224 0.2517
O ×2 at 0.1078 0.3056 0.5225
Volume 111.8 Å³ per formula unit, formation energy -624 kcal/mol

### CoHPO5
Space group P-1 (No. 2), 16 atoms in the conventional cell
Cell: a = 5.008 Å, b = 5.030 Å, c = 6.804 Å, α = 106.11 °, β = 106.84 °, γ = 101.71 °
Co ×1 at 0.0000 0.0000 0.5000
Co ×1 at 0.0000 0.0000 0.0000
P ×2 at 0.6829 0.3258 0.2442
H ×2 at 0.3145 0.9326 0.3034
O ×2 at 0.8972 0.0898 0.7490
O ×2 at 0.6805 0.1128 0.3710
O ×2 at 0.2552 0.3665 0.5938
O ×2 at 0.3784 0.2361 0.0686
O ×2 at 0.9190 0.3268 0.1431
Volume 75.0 Å³ per formula unit, formation energy -287 kcal/mol

* * *

Relaxed crystal structure (±0.7 kcal/mol per atom)

### MgV6O5F19
Space group P1 (No. 1), 31 atoms in the conventional cell
Cell: a = 5.248 Å, b = 5.332 Å, c = 14.403 Å, α = 100.66 °, β = 90.10 °, γ = 90.15 °
Mg ×1 at 0.2420 0.1456 0.8108
V ×1 at 0.0262 0.0556 0.0264
V ×1 at 0.5387 0.1123 0.3308
V ×1 at 0.9955 0.3567 0.6440
V ×1 at 0.5321 0.5352 0.0162
V ×1 at 0.0290 0.6365 0.3366
V ×1 at 0.5552 0.8310 0.6410
O ×1 at 0.7815 0.0324 0.6296
O ×1 at 0.7039 0.5477 0.6384
O ×1 at 0.7580 0.6968 0.9850
O ×1 at 0.2093 0.3007 0.0438
O ×1 at 0.7136 0.8649 0.3093
F ×1 at 0.7030 0.2189 0.9970
F ×1 at 0.2917 0.1482 0.6734
F ×1 at 0.8951 0.0159 0.1363
F ×1 at 0.5828 0.2096 0.4520
F ×1 at 0.9564 0.3476 0.7719
F ×1 at 0.4146 0.1280 0.2206
F ×1 at 0.0766 0.2793 0.5289
F ×1 at 0.4035 0.4189 0.8928
F ×1 at 0.8038 0.3461 0.3134
F ×1 at 0.3011 0.4562 0.3620
F ×1 at 0.1907 0.6489 0.6735
F ×1 at 0.5845 0.5692 0.1352
F ×1 at 0.9103 0.7176 0.4501
F ×1 at 0.5257 0.9152 0.7731
F ×1 at 0.0745 0.6096 0.2175
F ×1 at 0.4066 0.7886 0.5323
F ×1 at 0.0669 0.9662 0.8905
F ×1 at 0.2826 0.7859 0.0317
F ×1 at 0.2317 0.9456 0.3575
Volume 396.1 Å³ per formula unit, formation energy -1998 kcal/mol